# Reaction energies between solids at 0 K (calculated)

3 K2O + Ga2Se3 ⟶ 3 K2Se + Ga2O3   -8.32 ± 0.4 eV
3 Cs2S + 2 YBr3 ⟶ 6 CsBr + Y2S3   -8.54 ± 0.4 eV
2 NdF3 + Lu2O3 ⟶ Nd2O3 + 2 LuF3   1.48 ± 0.2 eV
CaCl2 + SrS ⟶ CaS + SrCl2   -0.33 ± 0.11 eV

# Polymorphs of KO3 (±3 kJ/mol)

1) I4/mcm, 64.7 Å³ per formula unit, energy above the lowest 0.0 kJ/mol; a = 8.570 Å, c = 7.045 Å
   K (0.500, 0.000, 0.250): 12 O at 2.83–3.19 Å
   K (0.500, 0.500, 0.250): 16 O at 2.83–3.52 Å
   O (0.565, 0.750, 0.500): 1 O at 1.35 Å, 4 K at 2.83 Å
   O (0.780, 0.720, 0.000): 2 O at 1.35 Å, 6 K at 3.19–3.52 Å

2) Imm2, 72.5 Å³ per formula unit, energy above the lowest 6.1 kJ/mol; a = 4.142 Å, b = 5.665 Å, c = 6.175 Å
   K (0.500, 0.000, 0.007): 12 O at 2.74–3.51 Å
   O (0.000, 0.302, 0.917): 1 O at 1.34 Å, 3 K at 2.74–2.77 Å
   O (0.500, 0.000, 0.536): 2 O at 1.34 Å, 6 K at 2.91–3.51 Å

# Reaction energies between solids at 0 K

3 K2O + Al2S3 → 3 K2S + Al2O3   -11.25 ± 0.3 eV
2 Gd2Te3 + 3 ZrS2 → 2 Gd2S3 + 3 ZrTe2   -1.12 ± 0.6 eV
3 BeBr2 + 2 LaN → Be3N2 + 2 LaBr3   -7.92 ± 0.4 eV

# Crystal structures (±0.03 eV per atom)

### K4SnS4O4
Space group P-1 (No. 2), 26 atoms in the conventional cell
Cell: a = 7.554 Å, b = 7.775 Å, c = 11.487 Å, α = 91.37 °, β = 91.08 °, γ = 108.26 °
K ×2; neighbours 1 O at 2.76 Å, 4 S at 3.15–3.24 Å
K ×2; neighbours 2 O at 2.69–3.04 Å, 3 S at 3.06–3.23 Å
K ×2; neighbours 4 O at 2.59–2.90 Å, 2 S at 3.17–3.36 Å
K ×2; neighbours 4 O at 2.65–3.40 Å, 1 S at 3.24 Å
Sn ×2; neighbours 4 S at 2.36–2.45 Å
S ×2; neighbours 1 O at 1.60 Å, 1 Sn at 2.43 Å
S ×2; neighbours 1 Sn at 2.37 Å, 5 K at 3.06–3.36 Å
S ×2; neighbours 1 O at 1.63 Å, 1 Sn at 2.45 Å
S ×2; neighbours 1 Sn at 2.36 Å, 5 K at 3.06–3.24 Å
O ×2; neighbours 1 O at 1.22 Å, 2 K at 2.88–2.90 Å
O ×2; neighbours 1 O at 1.22 Å, 2 K at 3.04–3.40 Å
O ×2; neighbours 1 S at 1.60 Å, 3 K at 2.59–2.65 Å
O ×2; neighbours 1 S at 1.63 Å, 4 K at 2.69–2.83 Å
Volume 320.1 Å³ per formula unit, formation energy -12.80 eV per formula unit

---

### K3NdSi2O7
Space group P6_3/mcm (No. 193), 78 atoms in the conventional cell
Cell: a = 10.001 Å, c = 14.525 Å
K ×12; neighbours 8 O at 2.79–3.05 Å
K ×2; neighbours 6 O at 2.75 Å
K ×4; neighbours 9 O at 2.93–3.05 Å
Nd ×4; neighbours 6 O at 2.31 Å
Nd ×2; neighbours 6 O at 2.35 Å
Si ×12; neighbours 4 O at 1.62–1.66 Å
O ×24; neighbours 1 Si at 1.62 Å, 1 Nd at 2.31 Å, 4 K at 2.79–3.05 Å
O ×6; neighbours 2 Si at 1.66 Å, 2 K at 3.05 Å
O ×12; neighbours 1 Si at 1.62 Å, 1 Nd at 2.35 Å, 3 K at 2.75–2.97 Å
Volume 209.7 Å³ per formula unit, formation energy -39.07 eV per formula unit

# Average voltages against Li, lowest structures at 0 K

- KTi2P2O10: step KLiTi2P2O10 to K4Li5Ti8P8O40, Li per unit of it 1 to 1.25, voltage against Li metal 1.40 V, ± 0.5 V
- KW6O18: step KW6O18 to KLiW6O18, Li per unit of it 0 to 1, voltage against Li metal 2.07 V, ± 0.2 V
- K2CoO4: step K2Li2CoO4 to K2Li3CoO4, Li per unit of it 2 to 3, voltage against Li metal 2.99 V, ± 0.14 V
- K2CrO4: step K2CrO4 to K8Li3Cr4O16, Li per unit of it 0 to 0.75, voltage against Li metal 1.68 V, ± 0.14 V
- K2FeO4: step K2FeO4 to K2Li3FeO4, Li per unit of it 0 to 3, voltage against Li metal 2.90 V, ± 0.12 V
- K2MnCPO7: step K2MnCPO7 to K2LiMnCPO7, Li per unit of it 0 to 1, voltage against Li metal 3.39 V, ± 0.15 V

# Reaction energies between solids at 0 K

2 K2O + HfBr4 → 4 KBr + HfO2
Formation energies (kJ/mol): K2O -350; HfBr4 -709; KBr -387; HfO2 -1122.
ΔE = 4×(-387) + 1×(-1122) − 2×(-350) − 1×(-709) = -1261 ± 18 kJ/mol

2 AgBr + ZnS → Ag2S + ZnBr2
Formation energies (kJ/mol): AgBr -94; ZnS -202; Ag2S -30; ZnBr2 -320.
ΔE = 1×(-30) + 1×(-320) − 2×(-94) − 1×(-202) = 40 ± 13 kJ/mol

2 KBr + CdI2 → 2 KI + CdBr2
Formation energies (kJ/mol): KBr -387; CdI2 -206; KI -329; CdBr2 -305.
ΔE = 2×(-329) + 1×(-305) − 2×(-387) − 1×(-206) = 17 ± 5 kJ/mol

Y2Se3 + 2 LaI3 → 2 YI3 + La2Se3
Formation energies (kJ/mol): Y2Se3 -1059.67; LaI3 -673.29; YI3 -631.43; La2Se3 -1111.04.
ΔE = 2×(-631.43) + 1×(-1111.04) − 1×(-1059.67) − 2×(-673.29) ≈ 32 ± 40 kJ/mol

Al2Se3 + Gd2S3 → Al2S3 + Gd2Se3
Formation energies (kJ/mol): Al2Se3 -508; Gd2S3 -1155; Al2S3 -638; Gd2Se3 -1044.
ΔE = 1×(-638) + 1×(-1044) − 1×(-508) − 1×(-1155) = -19 ± 30 kJ/mol

BeTe + MgF2 → BeF2 + MgTe
Formation energies (kJ/mol): BeTe -107.78; MgF2 -1127.34; BeF2 -1035.07; MgTe -207.51.
ΔE = 1×(-1035.07) + 1×(-207.51) − 1×(-107.78) − 1×(-1127.34) ≈ -7 ± 14 kJ/mol

3 MgO + 2 ScI3 → 3 MgI2 + Sc2O3
Formation energies (kJ/mol): MgO -603.7; ScI3 -501.3; MgI2 -367.5; Sc2O3 -1922.5.
ΔE = 3×(-367.5) + 1×(-1922.5) − 3×(-603.7) − 2×(-501.3) ≈ -211 ± 20 kJ/mol

2 Y2S3 + 3 HfF4 → 4 YF3 + 3 HfS2
Formation energies (kJ/mol): Y2S3 -1175; HfF4 -1941; YF3 -1734; HfS2 -515.
ΔE = 4×(-1734) + 3×(-515) − 2×(-1175) − 3×(-1941) = -308 ± 60 kJ/mol

MgBr2 + CdF2 → MgF2 + CdBr2
Formation energies (kJ/mol): MgBr2 -512; CdF2 -705; MgF2 -1127; CdBr2 -305.
ΔE = 1×(-1127) + 1×(-305) − 1×(-512) − 1×(-705) = -215 ± 4 kJ/mol

2 RbF + SrS → Rb2S + SrF2
Formation energies (kJ/mol): RbF -557.6; SrS -479.6; Rb2S -350.8; SrF2 -1231.9.
ΔE = 1×(-350.8) + 1×(-1231.9) − 2×(-557.6) − 1×(-479.6) ≈ 12 ± 13 kJ/mol

3 K2O + 2 YCl3 → 6 KCl + Y2O3   -1459 ± 30 kJ/mol
6 RbCl + Y2Te3 → 3 Rb2Te + 2 YCl3   374 ± 50 kJ/mol
4 ScI3 + 3 ZrSe2 → 2 Sc2Se3 + 3 ZrI4   -70 ± 70 kJ/mol
6 AgCl + Ga2Se3 → 3 Ag2Se + 2 GaCl3   -46 ± 50 kJ/mol
2 Rb2Te + HfI4 → 4 RbI + HfTe2   -445 ± 30 kJ/mol
Na2Te + 2 CsF → 2 NaF + Cs2Te   -75 ± 20 kJ/mol
6 AgCl + Nd2Te3 → 3 Ag2Te + 2 NdCl3   -578 ± 50 kJ/mol
2 Na3N + Lu2Te3 → 3 Na2Te + 2 LuN   -1135 ± 40 kJ/mol
BaO + ZnI2 → BaI2 + ZnO   -193 ± 8 kJ/mol
6 RbBr + La2Te3 → 3 Rb2Te + 2 LaBr3   425 ± 50 kJ/mol

# Lowest-energy products of mixtures of solids, 0 K

4 K2O + 12 RuO2 → Ru + 3 K2RuO4 + 2 KRu4O8   -123 ± 18 kcal/mol
NaBr + Rb → Na + RbBr   -8 ± 1.4 kcal/mol